## Crystal structures (calculated, ±0.05 eV per atom)

### MgYZn2
Space group Fm-3m (No. 225), 16 atoms in the conventional cell
Cell: a = 6.795 Å
Y ×4 at 0.0000 0.0000 0.5000; neighbours 8 Zn at 2.94 Å, 6 Mg at 3.40 Å
Mg ×4 at 0.5000 0.0000 0.5000; neighbours 8 Zn at 2.94 Å, 6 Y at 3.40 Å
Zn ×8 at 0.2500 0.7500 0.2500; neighbours 4 Mg at 2.94 Å, 4 Y at 2.94 Å
Volume 78.4 Å³ per formula unit, formation energy -1.33 eV per formula unit

---

### Ba2PrNbO6
Space group Fm-3m (No. 225), 40 atoms in the conventional cell
Cell: a = 8.579 Å
Ba ×8 at 0.7500 0.7500 0.7500; neighbours 12 O at 3.04 Å
Pr ×4 at 0.0000 0.0000 0.0000; neighbours 6 O at 2.30 Å
Nb ×4 at 0.0000 0.5000 0.0000; neighbours 6 O at 1.98 Å
O ×24 at 0.7314 0.0000 0.0000; neighbours 1 Nb at 1.98 Å, 1 Pr at 2.30 Å, 4 Ba at 3.04 Å
Volume 157.8 Å³ per formula unit, formation energy -33.34 eV per formula unit

---

### MoWTe2S2
Space group P3m1 (No. 156), 12 atoms in the conventional cell
Cell: a = 3.322 Å, c = 35.492 Å
Te ×1 at 0.6667 0.3333 0.3356; neighbours 3 W at 2.69 Å
Te ×1 at 0.6667 0.3333 0.7073; neighbours 3 Mo at 2.68 Å
Te ×1 at 0.6667 0.3333 0.2294; neighbours 3 W at 2.69 Å
Te ×1 at 0.6667 0.3333 0.6016; neighbours 3 Mo at 2.68 Å
Mo ×1 at 0.6667 0.3333 0.0975; neighbours 6 S at 2.44 Å
Mo ×1 at 0.0000 0.0000 0.6545; neighbours 6 Te at 2.68 Å, 6 Mo at 3.32 Å
W ×1 at 0.6667 0.3333 0.4684; neighbours 6 S at 2.44 Å
W ×1 at 0.0000 0.0000 0.2825; neighbours 6 Te at 2.69 Å, 6 W at 3.32 Å
S ×1 at 0.0000 0.0000 0.0550; neighbours 3 Mo at 2.44 Å
S ×1 at 0.0000 0.0000 0.4257; neighbours 3 W at 2.44 Å
S ×1 at 0.0000 0.0000 0.1401; neighbours 3 Mo at 2.44 Å
S ×1 at 0.0000 0.0000 0.5110; neighbours 3 W at 2.44 Å
Volume 169.6 Å³ per formula unit, formation energy -2.87 eV per formula unit

---

### MgH2SeO5
Space group C2/c (No. 15), 36 atoms in the conventional cell
Cell: a = 6.947 Å, b = 8.083 Å, c = 7.584 Å, β = 116.75 °
Mg ×4 at 0.2500 0.7500 0.5000; neighbours 6 O at 2.02–2.16 Å
H ×8 at 0.0796 0.0508 0.7017; neighbours 1 O at 0.98 Å
Se ×4 at 0.5000 0.9149 0.2500; neighbours 4 O at 1.62–1.64 Å
O ×8 at 0.5174 0.8014 0.0815; neighbours 1 Se at 1.62 Å, 1 Mg at 2.02 Å
O ×8 at 0.7153 0.0320 0.3501; neighbours 1 Se at 1.64 Å, 1 Mg at 2.05 Å
O ×4 at 0.5000 0.3762 0.2500; neighbours 2 H at 0.98 Å, 2 Mg at 2.16 Å
Volume 95.1 Å³ per formula unit, formation energy -13.89 eV per formula unit

---

## Crystal structure (±5 kJ/mol per atom)

Tm2Ni15B9
Space group Cmce (No. 64), 208 atoms in the conventional cell
Cell: a = 15.776 Å, b = 11.561 Å, c = 11.185 Å
Tm ×8 at 0.5000 0.2619 0.4593; neighbours 14 Ni at 2.70–3.06 Å, 5 B at 3.17–3.40 Å
Tm ×8 at 0.2500 0.4394 0.2500; neighbours 8 B at 2.74–3.40 Å, 16 Ni at 2.77–3.25 Å
Ni ×4 at 0.5000 0.5000 0.5000; neighbours 6 B at 2.34–2.49 Å, 8 Ni at 2.60–2.71 Å, 2 Tm at 2.79 Å
Ni ×4 at 0.5000 0.5000 0.0000; neighbours 4 B at 1.99–2.14 Å, 8 Ni at 2.54–2.56 Å, 2 Tm at 3.06 Å
Ni ×8 at 0.5000 0.2359 0.2116; neighbours 4 B at 2.05–2.58 Å, 8 Ni at 2.55–2.70 Å, 2 Tm at 2.79–2.82 Å
Ni ×8 at 0.7500 0.6789 0.2500; neighbours 4 B at 2.02–2.07 Å, 8 Ni at 2.51–2.82 Å, 2 Tm at 2.77–3.01 Å
Ni ×16 at 0.9032 0.5885 0.3404; neighbours 4 B at 2.15–2.24 Å, 10 Ni at 2.51–3.06 Å, 2 Tm at 2.85–3.14 Å
Ni ×16 at 0.3936 0.3642 0.0959; neighbours 4 B at 1.96–2.16 Å, 8 Ni at 2.45–2.95 Å, 2 Tm at 2.70–2.98 Å
Ni ×16 at 0.8840 0.6108 0.1187; neighbours 5 B at 2.08–2.15 Å, 8 Ni at 2.51–2.95 Å, 2 Tm at 2.95–3.25 Å
Ni ×16 at 0.3306 0.2764 0.4154; neighbours 4 B at 2.02–2.15 Å, 7 Ni at 2.37–2.78 Å, 2 Tm at 2.72–2.93 Å
Ni ×16 at 0.4208 0.4105 0.3058; neighbours 4 B at 1.98–2.13 Å, 7 Ni at 2.44–2.71 Å, 2 Tm at 2.73–2.79 Å
Ni ×16 at 0.7373 0.6005 0.0309; neighbours 5 B at 2.01–2.55 Å, 7 Ni at 2.37–2.65 Å, 2 Tm at 3.08–3.18 Å
B ×8 at 0.3643 0.5000 0.0000; neighbours 7 Ni at 1.96–2.15 Å, 2 Tm at 3.40 Å
B ×8 at 0.5000 0.4553 0.1721; neighbours 1 B at 1.86 Å, 8 Ni at 1.99–2.58 Å
B ×8 at 0.5000 0.0585 0.2003; neighbours 1 B at 1.86 Å, 8 Ni at 2.05–2.34 Å, 1 Tm at 3.40 Å
B ×16 at 0.3700 0.2513 0.2433; neighbours 1 B at 1.94 Å, 7 Ni at 2.04–2.24 Å, 2 Tm at 2.88–3.17 Å
B ×16 at 0.3517 0.4460 0.4487; neighbours 1 B at 1.70 Å, 7 Ni at 1.98–2.55 Å, 2 Tm at 2.74–3.17 Å
B ×16 at 0.3001 0.2500 0.1008; neighbours 1 B at 1.94 Å, 7 Ni at 1.98–2.35 Å, 1 Tm at 2.86 Å
Volume 255.0 Å³ per formula unit, formation energy -1000 kJ/mol